## Relaxed crystal structures (calculated, machine-learned potential, ±1.2 kcal/mol per atom)

CoH8Cl2O4
Space group P2_1/c (No. 14), 60 atoms in the conventional cell
Cell: a = 8.228 Å, b = 8.064 Å, c = 12.086 Å, β = 110.03 °
Co ×4 at 0.2239 0.6248 0.3408; neighbours 4 O at 1.78–2.05 Å, 1 Cl at 2.25 Å
H ×4 at 0.5234 0.7719 0.3600; neighbours 1 O at 0.98 Å
H ×4 at 0.9744 0.7627 0.4024; neighbours 1 O at 0.97 Å
H ×4 at 0.0643 0.3043 0.2318; neighbours 1 O at 0.99 Å
H ×4 at 0.9923 0.6388 0.1150; neighbours 1 O at 0.98 Å
H ×4 at 0.2496 0.3432 0.4122; neighbours 1 O at 0.98 Å
H ×4 at 0.0442 0.5108 0.5201
H ×4 at 0.8320 0.4356 0.8816; neighbours 1 O at 0.98 Å
H ×4 at 0.5984 0.2675 0.2756; neighbours 1 O at 0.97 Å
Cl ×4 at 0.3678 0.8346 0.0342; neighbours 1 Co at 2.25 Å
Cl ×4 at 0.7640 0.8585 0.4661
O ×4 at 0.4142 0.7309 0.3034; neighbours 2 H at 0.97 Å, 1 Co at 1.97 Å
O ×4 at 0.0218 0.7534 0.3391; neighbours 2 H at 0.97–0.99 Å, 1 Co at 1.95 Å
O ×4 at 0.2011 0.4045 0.3385; neighbours 1 H at 0.98 Å, 1 Co at 1.78 Å
O ×4 at 0.1158 0.6385 0.1612; neighbours 2 H at 0.98 Å, 1 Co at 2.05 Å
Volume 188.3 Å³ per formula unit, formation energy -323 kcal/mol

SiO2
Space group C2 (No. 5), 360 atoms in the conventional cell
Cell: a = 13.956 Å, b = 13.956 Å, c = 34.080 Å, β = 90.03 °
Si: neighbours 4 O at 1.59–1.63 Å
O: neighbours 2 Si at 1.59–1.63 Å
Volume 55.3 Å³ per formula unit, formation energy -217 kcal/mol

Mg14CrSb
Space group Amm2 (No. 38), 32 atoms in the conventional cell
Cell: a = 10.275 Å, b = 6.288 Å, c = 10.919 Å
Mg ×2 at 0.0000 0.5000 0.6663; neighbours 12 Mg at 3.14–3.18 Å
Mg ×2 at 0.0000 0.0000 0.6663; neighbours 12 Mg at 3.14–3.20 Å
Mg ×4 at 0.5000 0.7513 0.4147; neighbours 8 Mg at 3.11–3.16 Å, 2 Sb at 3.12–3.18 Å, 2 Cr at 3.12–3.18 Å
Mg ×4 at 0.0000 0.7506 0.4176; neighbours 12 Mg at 3.13–3.19 Å
Mg ×8 at 0.2555 0.7457 0.5837; neighbours 1 Cr at 3.09 Å, 10 Mg at 3.09–3.20 Å, 1 Sb at 3.12 Å
Mg ×4 at 0.2540 0.0000 0.3310; neighbours 1 Cr at 3.10 Å, 11 Mg at 3.11–3.19 Å
Mg ×4 at 0.2480 0.5000 0.3349; neighbours 11 Mg at 3.13–3.18 Å, 1 Sb at 3.16 Å
Cr ×2 at 0.5000 0.5000 0.6673; neighbours 10 Mg at 3.09–3.18 Å, 2 Sb at 3.14 Å
Sb ×2 at 0.5000 0.0000 0.6688; neighbours 10 Mg at 3.12–3.18 Å, 2 Cr at 3.14 Å
Volume 352.7 Å³ per formula unit, formation energy 9 kcal/mol

CdH16C4N2Cl4
Space group Pbca (No. 61), 108 atoms in the conventional cell
Cell: a = 7.295 Å, b = 22.005 Å, c = 7.432 Å
Cd ×4 at 0.5000 0.0000 0.0000; neighbours 6 Cl at 2.56–2.65 Å
H ×8 at 0.7118 0.7123 0.9717; neighbours 1 C at 1.09 Å
H ×8 at 0.5267 0.7855 0.3184; neighbours 1 C at 1.09 Å
H ×8 at 0.3261 0.4007 0.0091; neighbours 1 N at 1.03 Å
H ×8 at 0.0026 0.6016 0.6540; neighbours 1 N at 1.03 Å
H ×8 at 0.8240 0.8360 0.9536; neighbours 1 C at 1.09 Å
H ×8 at 0.0079 0.8381 0.7987; neighbours 1 C at 1.09 Å
H ×8 at 0.0190 0.7415 0.9827; neighbours 1 C at 1.09 Å
H ×8 at 0.4724 0.5684 0.0468; neighbours 1 N at 1.03 Å
C ×8 at 0.0631 0.7152 0.5393; neighbours 3 H at 1.09 Å, 1 C at 1.51 Å
C ×8 at 0.4727 0.8371 0.5589; neighbours 2 H at 1.09 Å, 1 N at 1.49 Å, 1 C at 1.51 Å
N ×8 at 0.0341 0.8960 0.0190; neighbours 3 H at 1.03 Å, 1 C at 1.49 Å
Cl ×8 at 0.5165 0.3852 0.4493; neighbours 1 Cd at 2.56 Å
Cl ×8 at 0.7188 0.4851 0.7811; neighbours 2 Cd at 2.64 Å
Volume 298.2 Å³ per formula unit, formation energy -314 kcal/mol

Na2Zn5Ge3S12O48
Space group P1 (No. 1), 210 atoms in the conventional cell
Cell: a = 8.134 Å, b = 14.060 Å, c = 21.996 Å, α = 90.05 °, β = 90.05 °, γ = 90.10 °
Na: neighbours 6 to 9 O at 2.27–3.04 Å
Zn: neighbours 6 O at 1.96–2.30 Å
Ge: neighbours 6 O at 1.82–2.00 Å
S: neighbours 4 O at 1.42–1.55 Å
O: neighbours 1 S at 1.42–1.55 Å, 0 to 1 Zn at 1.96–2.30 Å, 0 to 1 Ge at 1.82–2.00 Å, 0 to 1 Na at 2.27–3.04 Å
Volume 838.5 Å³ per formula unit, formation energy -2693 kcal/mol

Tm2Fe12P7
Space group P-6 (No. 174), 21 atoms in the conventional cell
Cell: a = 8.962 Å, c = 3.617 Å
Tm ×1 at 0.6667 0.3333 0.5000; neighbours 6 P at 2.83 Å, 12 Fe at 2.97–3.15 Å, 2 Tm at 3.62 Å
Tm ×1 at 0.3333 0.6667 0.0000; neighbours 6 P at 2.80 Å, 12 Fe at 2.96–3.49 Å, 2 Tm at 3.62 Å
Fe ×3 at 0.0557 0.6288 0.5000; neighbours 4 P at 2.23–2.30 Å, 5 Fe at 2.45–2.76 Å, 3 Tm at 2.96–3.15 Å
Fe ×3 at 0.2745 0.1185 0.5000; neighbours 4 P at 2.14–2.27 Å, 7 Fe at 2.45–2.68 Å, 1 Tm at 3.05 Å
Fe ×3 at 0.4340 0.0481 0.0000; neighbours 4 P at 2.25–2.29 Å, 5 Fe at 2.57–2.62 Å, 3 Tm at 2.97–3.07 Å
Fe ×3 at 0.0965 0.8796 0.0000; neighbours 5 P at 2.30–2.53 Å, 9 Fe at 2.62–2.92 Å, 1 Tm at 3.49 Å
P ×3 at 0.2971 0.8846 0.5000; neighbours 7 Fe at 2.20–2.53 Å, 2 Tm at 2.80 Å
P ×3 at 0.4048 0.2877 0.0000; neighbours 7 Fe at 2.25–2.30 Å, 2 Tm at 2.83 Å
P ×1 at 0.0000 0.0000 0.5000; neighbours 9 Fe at 2.14–2.47 Å
Volume 251.6 Å³ per formula unit, formation energy -325 kcal/mol

Be3S
Space group Cm (No. 8), 16 atoms in the conventional cell
Cell: a = 5.776 Å, b = 3.973 Å, c = 9.030 Å, β = 106.08 °
Be ×2 at 0.2644 0.0000 0.9141; neighbours 6 Be at 2.06–2.39 Å, 1 S at 2.10 Å
Be ×2 at 0.6349 0.0000 0.9725; neighbours 8 Be at 1.92–2.26 Å
Be ×2 at 0.2978 0.5000 0.7476; neighbours 3 S at 2.08–2.28 Å, 1 Be at 2.37 Å
Be ×2 at 0.4791 0.5000 0.0169; neighbours 11 Be at 1.92–2.39 Å
Be ×4 at 0.3060 0.2520 0.1793; neighbours 5 Be at 1.97–2.28 Å, 2 S at 2.08–2.16 Å
S ×2 at 0.1049 0.5000 0.3163; neighbours 4 Be at 2.08–2.16 Å
S ×2 at 0.6082 0.5000 0.6741; neighbours 4 Be at 2.08–2.28 Å
Volume 49.8 Å³ per formula unit, formation energy -19 kcal/mol

Ta2TcRe
Space group Fm-3m (No. 225), 16 atoms in the conventional cell
Cell: a = 6.340 Å
Ta ×8 at 0.7500 0.7500 0.7500; neighbours 4 Tc at 2.75 Å, 4 Re at 2.75 Å, 6 Ta at 3.17 Å
Re ×4 at 0.0000 0.0000 0.0000; neighbours 8 Ta at 2.75 Å, 6 Tc at 3.17 Å
Tc ×4 at 0.5000 0.0000 0.0000; neighbours 8 Ta at 2.75 Å, 6 Re at 3.17 Å
Volume 63.7 Å³ per formula unit, formation energy -46 kcal/mol
Same arrangement of atoms: YScPd2, Pd2AuPb, Ti2MoCo, Hf2MnIr